Relaxed crystal structures (computed, ±0.03 eV per atom)

Ni19Se20
Space group P-1 (No. 2), 39 atoms in the conventional cell
Cell: a = 7.287 Å, b = 9.029 Å, c = 11.001 Å, α = 67.28 °, β = 80.45 °, γ = 66.21 °
Ni ×1 at 0.0000 0.5000 0.0000; neighbours 6 Se at 2.46–2.51 Å
Ni ×2 at 0.5961 0.7057 0.2059; neighbours 6 Se at 2.44–2.56 Å
Ni ×1 at 0.5000 0.5000 0.0000; neighbours 6 Se at 2.46–2.51 Å
Ni ×2 at 0.2086 0.8976 0.3988; neighbours 6 Se at 2.45–2.54 Å
Ni ×2 at 0.0978 0.1978 0.1974; neighbours 6 Se at 2.46–2.55 Å
Ni ×2 at 0.0938 0.7157 0.1913; neighbours 6 Se at 2.42–2.54 Å
Ni ×2 at 0.7038 0.3980 0.3971; neighbours 6 Se at 2.47–2.52 Å
Ni ×2 at 0.6948 0.8963 0.3998; neighbours 6 Se at 2.46–2.54 Å
Ni ×2 at 0.6047 0.1983 0.1985; neighbours 6 Se at 2.47–2.55 Å
Ni ×2 at 0.1960 0.4058 0.3961; neighbours 6 Se at 2.46–2.52 Å
Ni ×1 at 0.5000 0.0000 0.0000; neighbours 6 Se at 2.46–2.49 Å
Se ×2 at 0.3520 0.2790 0.0340; neighbours 6 Ni at 2.46–2.56 Å
Se ×2 at 0.9481 0.4882 0.2311; neighbours 6 Ni at 2.46–2.55 Å
Se ×2 at 0.7487 0.9160 0.1683; neighbours 5 Ni at 2.42–2.49 Å
Se ×2 at 0.8476 0.2888 0.0311; neighbours 5 Ni at 2.43–2.47 Å
Se ×2 at 0.5532 0.6750 0.4414; neighbours 6 Ni at 2.46–2.50 Å
Se ×2 at 0.3494 0.1189 0.3655; neighbours 6 Ni at 2.48–2.52 Å
Se ×2 at 0.4475 0.4896 0.2300; neighbours 6 Ni at 2.47–2.55 Å
Se ×2 at 0.1499 0.8843 0.6331; neighbours 6 Ni at 2.47–2.54 Å
Se ×2 at 0.2512 0.9154 0.1687; neighbours 5 Ni at 2.42–2.49 Å
Se ×2 at 0.9520 0.3133 0.5695; neighbours 6 Ni at 2.48–2.52 Å
Volume 610.9 Å³ per formula unit, formation energy -15.15 eV per formula unit

Ni3Se2
Space group R32 (No. 155), 15 atoms in the conventional cell
Cell: a = 6.012 Å, c = 7.229 Å
Ni ×9 at 0.5811 0.6667 0.6667; neighbours 4 Se at 2.37–2.39 Å
Se ×6 at 0.0000 0.0000 0.2586; neighbours 6 Ni at 2.37–2.39 Å
Volume 75.4 Å³ per formula unit, formation energy -1.89 eV per formula unit